## Polymorphs of K2CoH2S2O10 (calculated, ±11 kJ/mol)

1) P-1, 237.3 Å³ per formula unit, energy above the lowest 460.5 kJ/mol; a = 4.689 Å, b = 6.037 Å, c = 8.759 Å, α = 90.7 °, β = 102.2 °, γ = 101.2 °
   K: 10 O at 2.75–3.46 Å, 1 H at 2.91 Å
   Co: 6 O at 1.95–2.15 Å
   H: 1 K at 2.91 Å
   S: 4 O at 1.44–1.59 Å
   O: 0 to 1 O at 1.48 Å, 0 to 1 Co at 1.95–2.15 Å, 2 K at 2.75–3.46 Å, 0 to 1 S at 1.44–1.59 Å

2) P-1, 212.7 Å³ per formula unit, energy above the lowest 0.0 kJ/mol; a = 5.197 Å, b = 6.433 Å, c = 6.935 Å, α = 103.3 °, β = 95.4 °, γ = 106.8 °
   K: 10 O at 2.73–3.08 Å
   Co: 6 O at 1.76–2.13 Å
   H: 1 O at 0.99 Å
   S: 4 O at 1.45–1.53 Å
   O: 0 to 1 H at 0.99 Å, 0 to 1 Co at 1.76–2.13 Å, 1 to 3 K at 2.73–3.08 Å, 0 to 1 S at 1.45–1.53 Å

* * *

## Polymorphs of K2Na4Co2O5 (±8 kJ/mol)

A) P2_1/c, 202.7 Å³ per formula unit, energy above the lowest 0.0 kJ/mol; a = 6.298 Å, b = 6.305 Å, c = 11.973 Å, β = 121.5 °
   K (0.764, 0.805, 0.967): 6 O at 2.70–3.49 Å
   Na (0.268, 0.516, 0.778): 5 O at 2.26–2.62 Å
   Na (0.763, 0.986, 0.251): 4 O at 2.39–2.45 Å
   Co (0.703, 0.288, 0.988): 3 O at 1.80–1.91 Å
   O (0.936, 0.196, 0.150): 1 Co at 1.81 Å, 4 Na at 2.27–2.62 Å, 2 K at 2.88–3.09 Å
   O (0.406, 0.762, 0.182): 1 Co at 1.80 Å, 4 Na at 2.26–2.54 Å, 3 K at 2.98–3.49 Å
   O (0.500, 0.500, 0.000): 2 Co at 1.91 Å, 2 Na at 2.27 Å, 2 K at 2.70 Å

B) P4_2/mnm, 203.7 Å³ per formula unit, energy above the lowest 1.6 kJ/mol; a = 6.281 Å, c = 10.325 Å
   K (0.696, 0.304, 0.500): 5 O at 2.70–3.08 Å
   Na (0.500, 0.000, 0.750): 4 O at 2.42 Å
   Na (0.000, 0.000, 0.279): 5 O at 2.25–2.61 Å
   Co (0.714, 0.286, 0.000): 3 O at 1.80–1.90 Å
   O (0.000, 0.000, 0.500): 2 Co at 1.90 Å, 2 Na at 2.28 Å, 2 K at 2.70 Å
   O (0.714, 0.714, 0.337): 1 Co at 1.80 Å, 4 Na at 2.25–2.61 Å, 2 K at 3.08 Å

* * *

## Polymorphs of K6Co2O5 (±2 kcal/mol)

a) P4_2/mnm, 253.3 Å³ per formula unit, relative energy 0.0 kcal/mol; a = 6.531 Å, c = 11.873 Å
   K: 4 to 5 O at 2.58–3.05 Å
   Co: 3 O at 1.81–1.92 Å
   O: 1 to 2 Co at 1.81–1.92 Å, 4 to 6 K at 2.58–3.05 Å
b) C2/m, 253.2 Å³ per formula unit, relative energy 0.0 kcal/mol; a = 9.236 Å, b = 9.239 Å, c = 11.872 Å, β = 90.1 °
   K: 4 to 5 O at 2.58–3.06 Å
   Co: 3 O at 1.81–1.92 Å
   O: 1 to 2 Co at 1.81–1.92 Å, 4 to 6 K at 2.58–3.06 Å